Relaxed crystal structures (calculated, ±0.05 eV per atom)

### SrPt5
Space group P6/mmm (No. 191), 6 atoms in the conventional cell
Cell: a = 5.405 Å, c = 4.333 Å
Sr ×1 at 0.0000 0.0000 0.0000
Pt ×3 at 0.5000 0.5000 0.5000
Pt ×2 at 0.6667 0.3333 0.0000
Volume 109.6 Å³ per formula unit, formation energy -2.63 eV per formula unit
Same arrangement of atoms: NdFe5, DyCo5, PuNi5, YRh5

### Sr5Pt4
Space group Pnma (No. 62), 36 atoms in the conventional cell
Cell: a = 7.837 Å, b = 15.441 Å, c = 8.079 Å
Sr ×8 at 0.6767 0.6211 0.6734
Sr ×8 at 0.5159 0.5978 0.1805
Sr ×4 at 0.8394 0.7500 0.0097
Pt ×8 at 0.6541 0.4587 0.4743
Pt ×4 at 0.4668 0.7500 0.8923
Pt ×4 at 0.7254 0.7500 0.3697
Volume 244.4 Å³ per formula unit, formation energy -5.91 eV per formula unit

### SrPt2
Space group Fd-3m (No. 227), 24 atoms in the conventional cell, origin choice 2
Cell: a = 7.758 Å
Sr ×8 at 0.1250 0.6250 0.1250
Pt ×16 at 0.2500 0.0000 0.2500
Volume 58.4 Å³ per formula unit, formation energy -2.35 eV per formula unit
Same arrangement of atoms: LaIr2, TbAl2, NbFe2, ZrZn2

### TaPt3
Space group P2_1/m (No. 11), 16 atoms in the conventional cell
Cell: a = 4.854 Å, b = 5.530 Å, c = 9.261 Å, β = 100.46 °
Ta ×2 at 0.6210 0.7500 0.8766
Ta ×2 at 0.2115 0.2500 0.6271
Pt ×2 at 0.7928 0.2500 0.3722
Pt ×4 at 0.2920 0.0009 0.3771
Pt ×4 at 0.8795 0.4995 0.1258
Pt ×2 at 0.3881 0.7500 0.1239
Volume 61.1 Å³ per formula unit, formation energy -2.99 eV per formula unit